Lowest-energy products of mixtures of solids, 0 K (calculated, machine-learned potential)

3 GaN + 4 Pm -> PmGa3 + 3 PmN   -8.49 ± 0.8 eV
2 As2O3 + Tc2O7 -> As2O5 + 2 AsO2 + 2 TcO2   -2.18 ± 0.3 eV
HgI2 + YI3: no products of lower energy found
BaCl2 + ReCl4: no products of lower energy found